Relaxed crystal structures (calculated, ±5 kJ/mol per atom)

### MgLaSi2
Space group I4_1/amd (No. 141), 32 atoms in the conventional cell, origin choice 2
Cell: a = 4.291 Å, c = 36.856 Å
La ×8 at 0.5000 0.2500 0.0480; neighbours 10 Si at 3.14–3.28 Å, 4 Mg at 3.56 Å, 6 La at 4.14–4.29 Å
Mg ×8 at 0.5000 0.2500 0.8750; neighbours 4 Si at 2.77 Å, 4 Mg at 3.03 Å, 4 La at 3.56 Å
Si ×8 at 0.0000 0.7500 0.0143; neighbours 3 Si at 2.32–2.39 Å, 6 La at 3.14–3.28 Å
Si ×8 at 0.0000 0.7500 0.1726; neighbours 1 Si at 2.32 Å, 4 Mg at 2.77 Å, 4 La at 3.22 Å
Volume 84.8 Å³ per formula unit, formation energy -232 kJ/mol
Same arrangement of atoms: MgNdSi2, MgCeSi2, MgPrSi2

### BaMgZnFe4O8
Space group P1 (No. 1), 15 atoms in the conventional cell
Cell: a = 5.071 Å, b = 5.572 Å, c = 7.677 Å, α = 88.62 °, β = 83.61 °, γ = 65.84 °
Ba ×1 at 0.9203 0.0785 0.9892; neighbours 8 O at 2.57–3.01 Å
Mg ×1 at 0.4691 0.2369 0.5372; neighbours 5 O at 1.95–2.15 Å
Zn ×1 at 0.0980 0.8584 0.4888; neighbours 4 O at 1.94–2.08 Å
Fe ×1 at 0.7120 0.6613 0.7313; neighbours 4 O at 1.86–1.95 Å
Fe ×1 at 0.2968 0.4834 0.8521; neighbours 4 O at 1.86–2.04 Å
Fe ×1 at 0.5849 0.7137 0.2281; neighbours 4 O at 1.98–2.12 Å
Fe ×1 at 0.2502 0.3626 0.2398; neighbours 4 O at 1.82–1.93 Å
O ×1 at 0.4213 0.6066 0.6253; neighbours 2 Fe at 1.89–1.99 Å, 1 Zn at 2.05 Å, 1 Mg at 2.09 Å
O ×1 at 0.0689 0.3714 0.7099; neighbours 2 Fe at 1.86–1.95 Å, 1 Mg at 2.15 Å, 1 Ba at 2.88 Å
O ×1 at 0.7610 0.9694 0.6649; neighbours 1 Fe at 1.88 Å, 1 Zn at 1.95 Å, 1 Mg at 1.95 Å, 1 Ba at 2.85 Å
O ×1 at 0.6021 0.3622 0.2948; neighbours 2 Fe at 1.88–1.98 Å, 1 Mg at 2.11 Å, 1 Ba at 2.80 Å
O ×1 at 0.3107 0.0480 0.3702; neighbours 2 Fe at 1.93–2.06 Å, 1 Zn at 1.94 Å, 1 Mg at 2.09 Å
O ×1 at 0.9703 0.7078 0.2844; neighbours 2 Fe at 1.88–2.03 Å, 1 Zn at 2.08 Å, 1 Ba at 2.99 Å
O ×1 at 0.5274 0.6519 0.9660; neighbours 3 Fe at 1.95–2.12 Å, 2 Ba at 3.01 Å
O ×1 at 0.3320 0.2254 0.0181; neighbours 2 Fe at 1.82–1.86 Å, 2 Ba at 2.57–2.74 Å
Volume 196.6 Å³ per formula unit, formation energy -2681 kJ/mol

### LaTe2Se
Space group Cmcm (No. 63), 16 atoms in the conventional cell
Cell: a = 4.286 Å, b = 25.279 Å, c = 4.287 Å
La ×4 at 0.5000 0.1764 0.2500; neighbours 5 Se at 3.04–3.11 Å, 4 Te at 3.41 Å
Te ×4 at 0.0000 0.0716 0.2500; neighbours 4 Te at 3.03 Å, 2 La at 3.41 Å
Te ×4 at 0.5000 0.0714 0.7500; neighbours 4 Te at 3.03 Å, 2 La at 3.41 Å
Se ×4 at 0.0000 0.2034 0.7500; neighbours 5 La at 3.04–3.11 Å
Volume 116.1 Å³ per formula unit, formation energy -547 kJ/mol